# Relaxed crystal structures (calculated, ±5 kJ/mol per atom)

### TbCu2
Space group Imma (No. 74), 12 atoms in the conventional cell
Cell: a = 4.309 Å, b = 6.785 Å, c = 7.291 Å
Tb ×4 at 0.5000 0.7500 0.4563; neighbours 12 Cu at 2.96–3.11 Å, 8 Tb at 3.45–4.79 Å
Cu ×8 at 0.0000 0.5533 0.6649; neighbours 4 Cu at 2.49–2.67 Å, 6 Tb at 2.96–3.11 Å
Volume 53.3 Å³ per formula unit, formation energy -68 kJ/mol

### Ir3S8
Space group R-3 (No. 148), 33 atoms in the conventional cell
Cell: a = 7.924 Å, c = 9.870 Å
Ir ×9 at 0.1667 0.3333 0.3333; neighbours 6 S at 2.32–2.38 Å
S ×18 at 0.5734 0.9278 0.5358; neighbours 1 S at 2.12 Å, 2 Ir at 2.37 Å
S ×6 at 0.0000 0.0000 0.3727; neighbours 3 Ir at 2.32 Å, 1 S at 2.51 Å
Volume 178.9 Å³ per formula unit, formation energy -432 kJ/mol
Same arrangement of atoms: Ir3Te8, Ir3Se8, Rh3Se8, Rh3Te8

### Tl2InBi
Space group Immm (No. 71), 8 atoms in the conventional cell
Cell: a = 4.805 Å, b = 4.885 Å, c = 9.763 Å
Tl ×4 at 0.5000 0.0000 0.7497; neighbours 4 In at 3.42–3.46 Å, 4 Tl at 3.43 Å, 4 Bi at 3.43–3.45 Å
In ×2 at 0.0000 0.0000 0.5000; neighbours 8 Tl at 3.42–3.46 Å, 4 Bi at 3.43 Å
Bi ×2 at 0.0000 0.0000 0.0000; neighbours 4 In at 3.43 Å, 8 Tl at 3.43–3.45 Å
Volume 114.6 Å³ per formula unit, formation energy -5 kJ/mol

### Na5Ca2Mg2PS5O24
Space group P1 (No. 1), 117 atoms in the conventional cell
Cell: a = 8.872 Å, b = 8.881 Å, c = 22.255 Å, α = 89.89 °, β = 89.89 °, γ = 60.15 °
Na: neighbours 5 to 8 O at 2.29–2.98 Å
Ca: neighbours 6 to 7 O at 2.16–2.86 Å
Mg: neighbours 6 O at 1.99–2.22 Å
P: neighbours 4 O at 1.52–1.55 Å
S: neighbours 4 O at 1.44–1.51 Å
O: neighbours 0 to 1 P at 1.52–1.55 Å, 0 to 2 Ca at 2.16–2.86 Å, 0 to 3 Na at 2.29–2.98 Å, 0 to 1 S at 1.44–1.51 Å, 0 to 1 Mg at 1.99–2.22 Å
Volume 506.9 Å³ per formula unit, formation energy -8797 kJ/mol

### ZnY2S4
Space group Pnma (No. 62), 28 atoms in the conventional cell
Cell: a = 13.417 Å, b = 7.832 Å, c = 6.305 Å
Y ×4 at 0.0000 0.5000 0.5000; neighbours 6 S at 2.70–2.74 Å
Y ×4 at 0.7329 0.7500 0.5058; neighbours 6 S at 2.70–2.76 Å
Zn ×4 at 0.9070 0.7500 0.0868; neighbours 4 S at 2.29–2.39 Å
S ×4 at 0.9095 0.7500 0.7244; neighbours 1 Zn at 2.29 Å, 3 Y at 2.70–2.74 Å
S ×4 at 0.5691 0.7500 0.2576; neighbours 1 Zn at 2.39 Å, 3 Y at 2.70 Å
S ×8 at 0.8312 0.5139 0.2568; neighbours 1 Zn at 2.37 Å, 3 Y at 2.74–2.76 Å
Volume 165.6 Å³ per formula unit, formation energy -1361 kJ/mol

### SmVSb3
Space group Pbcm (No. 57), 20 atoms in the conventional cell
Cell: a = 12.861 Å, b = 6.188 Å, c = 5.961 Å
Sm ×4 at 0.1885 0.0034 0.2500; neighbours 9 Sb at 3.19–3.34 Å, 2 V at 3.52 Å, 4 Sm at 4.27–4.33 Å
V ×4 at 0.5956 0.2500 0.0000; neighbours 6 Sb at 2.70–2.73 Å, 2 V at 2.98 Å, 2 Sm at 3.52 Å
Sb ×4 at 0.9984 0.2500 0.0000; neighbours 4 Sb at 2.98–3.09 Å, 4 Sm at 3.23 Å
Sb ×4 at 0.4320 0.1096 0.2500; neighbours 4 V at 2.70–2.72 Å, 1 Sb at 3.11 Å, 1 Sm at 3.20 Å
Sb ×4 at 0.2762 0.4950 0.2500; neighbours 2 V at 2.73 Å, 1 Sb at 3.11 Å, 4 Sm at 3.19–3.34 Å
Volume 118.6 Å³ per formula unit, formation energy -328 kJ/mol

### Sr4LaCrFe4O15
Space group P1 (No. 1), 25 atoms in the conventional cell
Cell: a = 5.430 Å, b = 6.654 Å, c = 8.587 Å, α = 75.06 °, β = 71.67 °, γ = 89.88 °
Sr ×1 at 0.5985 0.9008 0.8035; neighbours 12 O at 2.68–2.82 Å
Sr ×1 at 0.9971 0.4970 0.0027; neighbours 12 O at 2.69–2.83 Å
Sr ×1 at 0.4005 0.1020 0.2008; neighbours 12 O at 2.65–2.77 Å
Sr ×1 at 0.1996 0.3026 0.5996; neighbours 12 O at 2.63–2.82 Å
La ×1 at 0.7989 0.7011 0.4011; neighbours 12 O at 2.61–2.72 Å
Cr ×1 at 0.1952 0.8024 0.6078; neighbours 6 O at 1.77–2.02 Å
Fe ×1 at 0.5987 0.3977 0.8026; neighbours 6 O at 1.94–2.00 Å
Fe ×1 at 0.9994 0.0044 0.0026; neighbours 6 O at 1.88–2.04 Å
Fe ×1 at 0.3991 0.6021 0.1993; neighbours 6 O at 1.88–1.95 Å
Fe ×1 at 0.7978 0.2006 0.4017; neighbours 6 O at 1.86–2.00 Å
O ×1 at 0.3015 0.7015 0.3951; neighbours 1 Fe at 1.89 Å, 1 Cr at 2.02 Å, 2 Sr at 2.71–2.73 Å, 2 La at 2.71 Å
O ×1 at 0.4959 0.5076 0.0013; neighbours 2 Fe at 1.88–1.95 Å, 4 Sr at 2.68–2.75 Å
O ×1 at 0.8971 0.0984 0.2088; neighbours 2 Fe at 1.87–1.95 Å, 1 La at 2.68 Å, 3 Sr at 2.71 Å
O ×1 at 0.7034 0.2979 0.5952; neighbours 2 Fe at 1.86–1.98 Å, 3 Sr at 2.71–2.73 Å, 1 La at 2.72 Å
O ×1 at 0.1056 0.8901 0.7945; neighbours 1 Cr at 1.77 Å, 1 Fe at 2.04 Å, 4 Sr at 2.70–2.77 Å
O ×1 at 0.5953 0.4060 0.3011; neighbours 2 Fe at 1.90–1.95 Å, 1 La at 2.70 Å, 3 Sr at 2.70–2.73 Å
O ×1 at 0.8046 0.1968 0.9005; neighbours 2 Fe at 1.88–1.94 Å, 4 Sr at 2.70–2.73 Å
O ×1 at 0.1932 0.8007 0.1043; neighbours 2 Fe at 1.92 Å, 1 La at 2.69 Å, 3 Sr at 2.73 Å
O ×1 at 0.0164 0.9913 0.4959; neighbours 1 Cr at 1.85 Å, 1 Fe at 2.00 Å, 3 Sr at 2.65–2.81 Å, 1 La at 2.69 Å
O ×1 at 0.3995 0.6004 0.6850; neighbours 1 Cr at 1.86 Å, 1 Fe at 2.00 Å, 3 Sr at 2.63–2.82 Å, 1 La at 2.63 Å
O ×1 at 0.0888 0.4054 0.3024; neighbours 2 Fe at 1.91–1.95 Å, 1 La at 2.66 Å, 3 Sr at 2.69–2.77 Å
O ×1 at 0.2967 0.1962 0.9019; neighbours 2 Fe at 1.88–1.94 Å, 4 Sr at 2.69–2.73 Å
O ×1 at 0.7059 0.8019 0.1042; neighbours 2 Fe at 1.91–1.95 Å, 1 La at 2.67 Å, 3 Sr at 2.72–2.74 Å
O ×1 at 0.5118 0.9893 0.4996; neighbours 1 Fe at 1.92 Å, 1 Cr at 1.94 Å, 1 La at 2.61 Å, 3 Sr at 2.71–2.82 Å
O ×1 at 0.8994 0.6058 0.6883; neighbours 1 Cr at 1.90 Å, 1 Fe at 1.96 Å, 1 La at 2.61 Å, 3 Sr at 2.70–2.83 Å
Volume 283.5 Å³ per formula unit, formation energy -5908 kJ/mol

### Lu3Al5O12
Space group Ia-3d (No. 230), 160 atoms in the conventional cell
Cell: a = 11.860 Å
Lu ×24 at 0.0000 0.2500 0.1250; neighbours 8 O at 2.27–2.39 Å
Al ×16 at 0.5000 0.5000 0.5000; neighbours 6 O at 1.91 Å
Al ×24 at 0.5000 0.7500 0.8750; neighbours 4 O at 1.76 Å
O ×96 at 0.6005 0.1975 0.2203; neighbours 2 Al at 1.76–1.91 Å, 2 Lu at 2.27–2.39 Å
Volume 208.5 Å³ per formula unit, formation energy -7174 kJ/mol
Same arrangement of atoms: Eu3Al5O12, Dy3Ga5O12, Er3Al5O12, Nd3Fe5O12

* * *

# Relaxed crystal structure (±0.03 eV/atom)

Eu2MnSbO7
Space group Imma (No. 74), 44 atoms in the conventional cell
Cell: a = 7.110 Å, b = 7.412 Å, c = 10.320 Å
Eu ×4 at 0.7500 0.2500 0.7500; neighbours 8 O at 2.21–2.54 Å
Eu ×4 at 0.5000 0.0000 0.0000; neighbours 8 O at 2.25–2.57 Å
Mn ×4 at 0.7500 0.2500 0.2500; neighbours 6 O at 1.95–2.08 Å
Sb ×4 at 0.0000 0.5000 0.0000; neighbours 6 O at 1.96–2.00 Å
O ×4 at 0.0000 0.7500 0.0738; neighbours 2 Sb at 2.00 Å, 2 Eu at 2.54 Å
O ×4 at 0.5000 0.2500 0.1722; neighbours 2 Mn at 1.95 Å, 2 Eu at 2.57 Å
O ×16 at 0.2959 0.4648 0.3750; neighbours 1 Sb at 1.96 Å, 1 Mn at 2.08 Å, 2 Eu at 2.48–2.50 Å
O ×4 at 0.5000 0.7500 0.1230; neighbours 4 Eu at 2.21–2.25 Å
Volume 136.0 Å³ per formula unit, formation energy -2.666 eV/atom